Relaxed crystal structures (computed, ±0.05 eV per atom)

### MgH16C4N2S4O16F12
Space group P1 (No. 1), 110 atoms in the conventional cell
Cell: a = 7.558 Å, b = 12.074 Å, c = 16.147 Å, α = 90.28 °, β = 91.24 °, γ = 90.02 °
Mg: neighbours 6 O at 1.99–2.47 Å
H: neighbours 0 to 1 F at 0.95 Å, 0 to 1 O at 0.96–0.99 Å, 0 to 1 C at 1.08 Å, 0 to 1 S at 1.35 Å
C: neighbours 0 to 1 H at 1.08 Å, 2 to 3 F at 1.28–1.34 Å
S: neighbours 0 to 3 O at 1.47–1.62 Å, 0 to 1 H at 1.35 Å, 0 to 1 N at 1.74–1.76 Å
N: neighbours 1 O at 1.20 Å, 1 S at 1.74–1.76 Å
O: neighbours 0 to 2 H at 0.96–0.99 Å, 0 to 1 O at 1.20 Å, 0 to 1 Mg at 1.99–2.47 Å, 0 to 1 S at 1.47–1.62 Å, 0 to 1 N at 1.20 Å
F: neighbours 0 to 1 C at 1.28–1.34 Å, 0 to 1 H at 0.95 Å
Volume 736.6 Å³ per formula unit, formation energy −54.25 eV per formula unit

### Na4LaYSi2SO12
Space group P1 (No. 1), 126 atoms in the conventional cell
Cell: a = 9.203 Å, b = 9.259 Å, c = 22.688 Å, α = 89.83 °, β = 89.84 °, γ = 60.74 °
Na: neighbours 4 to 7 O at 2.17–3.03 Å
La: neighbours 7 to 8 O at 2.28–3.41 Å
Y: neighbours 6 to 7 O at 2.13–2.70 Å
Si: neighbours 4 O at 1.61–1.66 Å
S: neighbours 4 O at 1.45–1.49 Å
O: neighbours 0 to 1 S at 1.45–1.49 Å, 0 to 4 Na at 2.17–3.03 Å, 0 to 2 Y at 2.13–2.70 Å, 0 to 1 Si at 1.61–1.66 Å, 0 to 2 La at 2.28–3.41 Å
Volume 281.1 Å³ per formula unit, formation energy −59.23 eV per formula unit

### NaCaNbWO6
Space group F-43m (No. 216), 40 atoms in the conventional cell
Cell: a = 7.857 Å
Na ×4 at 0.2500 0.7500 0.7500; neighbours 12 O at 2.78 Å
Ca ×4 at 0.7500 0.7500 0.7500; neighbours 12 O at 2.78 Å
Nb ×4 at 0.0000 0.5000 0.5000; neighbours 6 O at 1.98 Å
W ×4 at 0.0000 0.0000 0.5000; neighbours 6 O at 1.94 Å
O ×24 at 0.2475 0.0000 0.5000; neighbours 1 W at 1.94 Å, 1 Nb at 1.98 Å, 2 Ca at 2.78 Å, 2 Na at 2.78 Å
Volume 121.3 Å³ per formula unit, formation energy −26.26 eV per formula unit
Same arrangement of atoms: BaSmFeSnO6, KNdFeHfO6, KSrPrFeO6, KSrPrSbO6

### BaSrNd4O8
Space group Pmc2_1 (No. 26), 28 atoms in the conventional cell
Cell: a = 3.567 Å, b = 12.285 Å, c = 10.318 Å
Ba ×2 at 0.5000 0.6025 0.7537; neighbours 8 O at 2.76–2.94 Å
Sr ×2 at 0.0000 0.8953 0.2527; neighbours 8 O at 2.64–3.19 Å
Nd ×2 at 0.5000 0.1345 0.0722; neighbours 6 O at 2.27–2.45 Å
Nd ×2 at 0.0000 0.3629 0.9275; neighbours 6 O at 2.30–2.46 Å
Nd ×2 at 0.5000 0.6450 0.0886; neighbours 7 O at 2.36–3.23 Å
Nd ×2 at 0.0000 0.8657 0.9162; neighbours 6 O at 2.29–2.44 Å
O ×2 at 0.5000 0.4692 0.9904; neighbours 3 Nd at 2.30–2.38 Å, 2 Ba at 2.86–2.94 Å
O ×2 at 0.0000 0.0396 0.9961; neighbours 3 Nd at 2.27–2.29 Å, 2 Sr at 2.64–3.19 Å
O ×2 at 0.5000 0.8364 0.0737; neighbours 3 Nd at 2.36–2.44 Å, 2 Sr at 2.67 Å
O ×2 at 0.0000 0.6778 0.9367; neighbours 3 Nd at 2.32–2.41 Å, 2 Ba at 2.76 Å
O ×2 at 0.5000 0.0653 0.2825; neighbours 3 Nd at 2.33–2.41 Å, 2 Sr at 2.76 Å
O ×2 at 0.0000 0.4249 0.7159; neighbours 3 Nd at 2.31–2.38 Å, 2 Ba at 2.84 Å
O ×2 at 0.5000 0.7657 0.3664; neighbours 4 Nd at 2.45–3.23 Å, 2 Sr at 2.66 Å
O ×2 at 0.0000 0.7369 0.6275; neighbours 3 Nd at 2.40–2.45 Å, 2 Ba at 2.76 Å
Volume 226.0 Å³ per formula unit, formation energy −49.35 eV per formula unit

### Pr3OsI3
Space group P2_1/m (No. 11), 14 atoms in the conventional cell
Cell: a = 9.146 Å, b = 4.244 Å, c = 12.260 Å, β = 92.93 °
Pr ×2 at 0.3153 0.2500 0.6206; neighbours 4 I at 3.22–3.40 Å
Pr ×2 at 0.1184 0.7500 0.8358; neighbours 5 I at 3.20–3.44 Å
Pr ×2 at 0.1014 0.7500 0.3889; neighbours 3 I at 3.37–3.44 Å
Os ×2 at 0.1113 0.7500 0.6228
I ×2 at 0.6063 0.7500 0.6391; neighbours 5 Pr at 3.30–3.44 Å
I ×2 at 0.8598 0.2500 0.8833; neighbours 4 Pr at 3.25–3.44 Å
I ×2 at 0.6242 0.7500 0.1186; neighbours 3 Pr at 3.20–3.22 Å
Volume 237.7 Å³ per formula unit, formation energy −7.57 eV per formula unit

### MgTi2S2Cl12O2
Space group P1 (No. 1), 19 atoms in the conventional cell
Cell: a = 5.790 Å, b = 7.494 Å, c = 11.171 Å, α = 73.71 °, β = 78.23 °, γ = 86.71 °
Mg ×1 at 0.9151 0.2140 0.4537; neighbours 4 Cl at 2.26–2.51 Å
Ti ×1 at 0.9167 0.0966 0.1345; neighbours 1 O at 2.09 Å, 5 Cl at 2.16–2.52 Å
Ti ×1 at 0.0744 0.9005 0.8579; neighbours 1 O at 2.08 Å, 5 Cl at 2.18–2.51 Å
S ×1 at 0.3175 0.3448 0.7396; neighbours 1 O at 1.48 Å, 1 Cl at 2.00 Å
S ×1 at 0.5810 0.6955 0.3012; neighbours 1 O at 1.49 Å, 1 Cl at 2.00 Å
Cl ×1 at 0.6270 0.2671 0.1955; neighbours 1 Ti at 2.16 Å
Cl ×1 at 0.0333 0.4674 0.6751; neighbours 1 S at 2.00 Å
Cl ×1 at 0.5117 0.2235 0.5012; neighbours 1 Mg at 2.29 Å
Cl ×1 at 0.7783 0.1147 0.9425; neighbours 2 Ti at 2.41–2.51 Å
Cl ×1 at 0.5220 0.7510 0.4702; neighbours 1 S at 2.00 Å
Cl ×1 at 0.9353 0.9967 0.6677; neighbours 1 Ti at 2.34 Å, 1 Mg at 2.51 Å
Cl ×1 at 0.3836 0.7509 0.7847; neighbours 1 Ti at 2.20 Å
Cl ×1 at 0.0570 0.9974 0.3263; neighbours 1 Ti at 2.36 Å, 1 Mg at 2.45 Å
Cl ×1 at 0.2022 0.8710 0.0528; neighbours 2 Ti at 2.39–2.52 Å
Cl ×1 at 0.8238 0.6723 0.9425; neighbours 1 Ti at 2.18 Å
Cl ×1 at 0.0656 0.4982 0.3465; neighbours 1 Mg at 2.26 Å
Cl ×1 at 0.1799 0.3168 0.0465; neighbours 1 Ti at 2.19 Å
O ×1 at 0.7089 0.8570 0.2052; neighbours 1 S at 1.49 Å, 1 Ti at 2.09 Å
O ×1 at 0.2741 0.1429 0.7952; neighbours 1 S at 1.48 Å, 1 Ti at 2.08 Å
Volume 455.5 Å³ per formula unit, formation energy −25.70 eV per formula unit